# Relaxed crystal structures (computed, ±0.03 eV per atom)

Ca4NiLa4Mn7O24
Space group P1 (No. 1), 40 atoms in the conventional cell
Cell: a = 5.376 Å, b = 9.297 Å, c = 9.304 Å, α = 70.86 °, β = 89.88 °, γ = 89.92 °
Ca ×1 at 0.4674 0.6218 0.1313; neighbours 12 O at 2.36–3.13 Å
Ca ×1 at 0.5351 0.8782 0.3686; neighbours 10 O at 2.36–2.97 Å
Ca ×1 at 0.9702 0.8793 0.8733; neighbours 11 O at 2.34–3.11 Å
Ca ×1 at 0.9670 0.3791 0.3720; neighbours 11 O at 2.37–3.10 Å
La ×1 at 0.0194 0.6244 0.6234; neighbours 12 O at 2.39–3.10 Å
La ×1 at 0.0233 0.1209 0.1270; neighbours 12 O at 2.40–3.13 Å
La ×1 at 0.4790 0.1241 0.6277; neighbours 12 O at 2.40–3.08 Å
La ×1 at 0.5225 0.3754 0.8735; neighbours 12 O at 2.42–3.09 Å
Mn ×1 at 0.0024 0.0019 0.4993; neighbours 6 O at 1.84–1.96 Å
Mn ×1 at 0.9987 0.5034 0.0048; neighbours 6 O at 1.90–1.96 Å
Mn ×1 at 0.4997 0.7519 0.7519; neighbours 6 O at 1.91–1.96 Å
Mn ×1 at 0.4998 0.2522 0.2522; neighbours 6 O at 1.90–1.96 Å
Mn ×1 at 0.4999 0.9910 0.0015; neighbours 6 O at 1.86–1.98 Å
Mn ×1 at 0.5003 0.5044 0.4948; neighbours 6 O at 1.87–1.94 Å
Mn ×1 at 0.0007 0.7472 0.2473; neighbours 6 O at 1.88–1.94 Å
Ni ×1 at 0.0010 0.2482 0.7483; neighbours 6 O at 1.98–2.03 Å
O ×1 at 0.0089 0.1544 0.5854; neighbours 1 Mn at 1.84 Å, 1 Ni at 1.98 Å, 2 Ca at 2.37–3.04 Å, 2 La at 2.56–2.88 Å
O ×1 at 0.0194 0.6631 0.0891; neighbours 2 Mn at 1.88 Å, 4 Ca at 2.34–3.07 Å
O ×1 at 0.2321 0.0863 0.8811; neighbours 1 Mn at 1.86 Å, 1 Ni at 2.03 Å, 1 Ca at 2.41 Å, 3 La at 2.62–3.09 Å
O ×1 at 0.2108 0.5915 0.3727; neighbours 2 Mn at 1.90–1.94 Å, 2 Ca at 2.37–2.57 Å, 1 La at 2.65 Å
O ×1 at 0.2227 0.8787 0.6598; neighbours 2 Mn at 1.92–1.96 Å, 1 Ca at 2.41 Å, 2 La at 2.60–2.73 Å
O ×1 at 0.2177 0.3769 0.1553; neighbours 2 Mn at 1.91–1.94 Å, 2 Ca at 2.43–2.59 Å, 2 La at 2.69–3.09 Å
O ×1 at 0.2848 0.3856 0.6479; neighbours 1 Mn at 1.89 Å, 1 Ni at 2.01 Å, 3 La at 2.44–2.71 Å, 1 Ca at 3.10 Å
O ×1 at 0.2806 0.0891 0.3737; neighbours 2 Mn at 1.91–1.96 Å, 1 Ca at 2.40 Å, 2 La at 2.61–2.71 Å
O ×1 at 0.2745 0.5973 0.8673; neighbours 2 Mn at 1.92–1.96 Å, 2 La at 2.44–2.59 Å, 2 Ca at 2.75–3.11 Å
O ×1 at 0.2818 0.8749 0.1631; neighbours 2 Mn at 1.92 Å, 2 Ca at 2.36–2.66 Å, 1 La at 2.60 Å
O ×1 at 0.4936 0.6613 0.5888; neighbours 2 Mn at 1.93–1.96 Å, 1 Ca at 2.37 Å, 3 La at 2.58–3.08 Å
O ×1 at 0.4991 0.1520 0.0980; neighbours 2 Mn at 1.95–1.98 Å, 3 La at 2.42–2.84 Å, 1 Ca at 2.94 Å
O ×1 at 0.5167 0.8377 0.9116; neighbours 2 Mn at 1.88–1.91 Å, 3 Ca at 2.36–2.97 Å, 1 La at 3.08 Å
O ×1 at 0.5095 0.3462 0.4052; neighbours 2 Mn at 1.90 Å, 1 La at 2.40 Å, 3 Ca at 2.49–2.97 Å
O ×1 at 0.7158 0.1164 0.8548; neighbours 1 Mn at 1.88 Å, 1 Ni at 2.01 Å, 3 La at 2.45–3.04 Å, 1 Ca at 2.55 Å
O ×1 at 0.7269 0.9019 0.6306; neighbours 2 Mn at 1.92–1.95 Å, 2 La at 2.45–3.04 Å, 2 Ca at 2.56–2.72 Å
O ×1 at 0.7196 0.6252 0.3385; neighbours 2 Mn at 1.91 Å, 3 Ca at 2.37–2.65 Å, 1 La at 3.10 Å
O ×1 at 0.7202 0.4085 0.1258; neighbours 2 Mn at 1.91–1.94 Å, 2 Ca at 2.42–2.59 Å, 2 La at 2.69–3.13 Å
O ×1 at 0.7707 0.6197 0.8445; neighbours 2 Mn at 1.92–1.96 Å, 2 La at 2.44–2.57 Å, 2 Ca at 2.74–3.13 Å
O ×1 at 0.7778 0.1214 0.3492; neighbours 2 Mn at 1.91–1.95 Å, 2 La at 2.45–3.05 Å, 2 Ca at 2.57–2.68 Å
O ×1 at 0.7633 0.4089 0.6220; neighbours 1 Mn at 1.87 Å, 1 Ni at 2.02 Å, 3 La at 2.44–3.04 Å, 1 Ca at 2.66 Å
O ×1 at 0.7837 0.9027 0.1282; neighbours 2 Mn at 1.90–1.94 Å, 1 La at 2.40 Å, 3 Ca at 2.55–3.11 Å
O ×1 at 0.9970 0.3522 0.9081; neighbours 1 Mn at 1.90 Å, 1 Ni at 2.02 Å, 4 La at 2.43–3.01 Å
O ×1 at 0.9865 0.8449 0.4021; neighbours 2 Mn at 1.94–1.95 Å, 2 La at 2.39–2.98 Å, 2 Ca at 2.45–2.97 Å
Volume 439.3 Å³ per formula unit, formation energy −109.53 eV per formula unit

Ca5Ni2La10Mn14O48
Space group P1 (No. 1), 79 atoms in the conventional cell
Cell: a = 7.604 Å, b = 10.780 Å, c = 10.796 Å, α = 90.08 °, β = 90.01 °, γ = 90.08 °
Ca: neighbours 10 to 12 O at 2.37–3.13 Å
La: neighbours 12 O at 2.41–3.21 Å
Mn: neighbours 6 O at 1.81–1.98 Å
Ni: neighbours 6 O at 1.98–2.04 Å
O: neighbours 1 to 2 Mn at 1.81–1.98 Å, 0 to 1 Ni at 1.98–2.04 Å, 1 to 4 La at 2.41–3.21 Å, 0 to 3 Ca at 2.37–3.13 Å
Volume 885.0 Å³ per formula unit, formation energy −216.44 eV per formula unit

Ca3NiLa5Mn7O24
Space group P1 (No. 1), 40 atoms in the conventional cell
Cell: a = 5.400 Å, b = 7.658 Å, c = 10.823 Å, α = 89.96 °, β = 89.92 °, γ = 89.98 °
Ca ×1 at 0.5075 0.2482 0.2667; neighbours 12 O at 2.38–3.15 Å
Ca ×1 at 0.0046 0.7495 0.4872; neighbours 12 O at 2.37–3.11 Å
Ca ×1 at 0.4894 0.7508 0.7292; neighbours 10 O at 2.37–3.10 Å
La ×1 at 0.9953 0.2466 0.0169; neighbours 12 O at 2.42–3.20 Å
La ×1 at 0.4965 0.7517 0.2423; neighbours 12 O at 2.43–3.06 Å
La ×1 at 0.9980 0.2511 0.5069; neighbours 12 O at 2.42–3.05 Å
La ×1 at 0.5056 0.2479 0.7623; neighbours 12 O at 2.43–3.15 Å
La ×1 at 0.0053 0.7539 0.9855; neighbours 12 O at 2.42–3.19 Å
Mn ×1 at 0.9989 0.4981 0.2524; neighbours 6 O at 1.91–1.96 Å
Mn ×1 at 0.4992 0.5039 0.5004; neighbours 6 O at 1.92–1.97 Å
Mn ×1 at 0.0007 0.5062 0.7474; neighbours 6 O at 1.91–2.00 Å
Mn ×1 at 0.9978 0.0013 0.2522; neighbours 6 O at 1.87–1.95 Å
Mn ×1 at 0.4994 0.9961 0.5004; neighbours 6 O at 1.91–1.96 Å
Mn ×1 at 0.0023 0.9945 0.7475; neighbours 6 O at 1.87–1.97 Å
Mn ×1 at 0.5008 0.5004 0.0003; neighbours 6 O at 1.88–1.96 Å
Ni ×1 at 0.5011 0.9993 0.9999; neighbours 6 O at 2.01–2.04 Å
O ×1 at 0.5609 0.7411 0.0130; neighbours 1 Mn at 1.88 Å, 1 Ni at 2.01 Å, 3 La at 2.42–3.02 Å, 1 Ca at 3.10 Å
O ×1 at 0.2115 0.9699 0.1161; neighbours 1 Mn at 1.88 Å, 1 Ni at 2.02 Å, 3 La at 2.45–2.65 Å, 1 Ca at 3.13 Å
O ×1 at 0.2209 0.5298 0.1105; neighbours 2 Mn at 1.94–1.96 Å, 3 La at 2.48–2.69 Å, 1 Ca at 3.15 Å
O ×1 at 0.7210 0.4612 0.1397; neighbours 2 Mn at 1.95 Å, 1 Ca at 2.42 Å, 3 La at 2.58–3.19 Å
O ×1 at 0.7298 0.0360 0.1464; neighbours 1 Mn at 1.87 Å, 1 Ni at 2.03 Å, 1 Ca at 2.40 Å, 3 La at 2.57–3.15 Å
O ×1 at 0.0680 0.2477 0.2530; neighbours 2 Mn at 1.92–1.95 Å, 2 Ca at 2.38–3.03 Å, 2 La at 2.59–2.77 Å
O ×1 at 0.9453 0.7516 0.2532; neighbours 2 Mn at 1.93–1.96 Å, 3 La at 2.43–2.98 Å, 1 Ca at 2.55 Å
O ×1 at 0.2772 0.9703 0.3637; neighbours 2 Mn at 1.92–1.95 Å, 2 La at 2.44–3.05 Å, 2 Ca at 2.61–2.68 Å
O ×1 at 0.2734 0.5292 0.3641; neighbours 2 Mn at 1.92 Å, 2 La at 2.47–3.02 Å, 2 Ca at 2.59–2.71 Å
O ×1 at 0.7714 0.4710 0.3868; neighbours 2 Mn at 1.91–1.93 Å, 2 La at 2.45–3.05 Å, 2 Ca at 2.58–2.71 Å
O ×1 at 0.7753 0.0293 0.3900; neighbours 2 Mn at 1.93 Å, 2 La at 2.44–3.06 Å, 2 Ca at 2.59–2.69 Å
O ×1 at 0.4467 0.2488 0.5005; neighbours 2 Mn at 1.96–1.97 Å, 3 La at 2.42–2.98 Å, 1 Ca at 2.55 Å
O ×1 at 0.5658 0.7514 0.5001; neighbours 2 Mn at 1.91–1.93 Å, 3 Ca at 2.37–3.03 Å, 1 La at 2.82 Å
O ×1 at 0.2202 0.5339 0.6099; neighbours 2 Mn at 1.91–1.93 Å, 2 Ca at 2.42–2.56 Å, 2 La at 2.72–3.14 Å
O ×1 at 0.2167 0.9660 0.6066; neighbours 2 Mn at 1.92 Å, 2 Ca at 2.40–2.58 Å, 2 La at 2.71–3.15 Å
O ×1 at 0.7239 0.4675 0.6375; neighbours 2 Mn at 1.93 Å, 2 La at 2.46–2.63 Å, 2 Ca at 2.70–3.10 Å
O ×1 at 0.7214 0.0330 0.6372; neighbours 2 Mn at 1.93–1.95 Å, 2 La at 2.43–2.65 Å, 2 Ca at 2.69–3.11 Å
O ×1 at 0.0579 0.2484 0.7429; neighbours 2 Mn at 1.97–2.00 Å, 4 La at 2.43–2.99 Å
O ×1 at 0.9251 0.7526 0.7545; neighbours 2 Mn at 1.90–1.93 Å, 3 Ca at 2.37–3.06 Å, 1 La at 2.54 Å
O ×1 at 0.2730 0.9632 0.8523; neighbours 1 Mn at 1.87 Å, 1 Ni at 2.04 Å, 1 Ca at 2.41 Å, 3 La at 2.59–3.18 Å
O ×1 at 0.2804 0.5388 0.8596; neighbours 2 Mn at 1.96 Å, 1 Ca at 2.43 Å, 3 La at 2.60–3.20 Å
O ×1 at 0.7809 0.4680 0.8904; neighbours 2 Mn at 1.94–1.97 Å, 3 La at 2.47–2.71 Å
O ×1 at 0.7919 0.0334 0.8848; neighbours 1 Mn at 1.89 Å, 1 Ni at 2.02 Å, 3 La at 2.43–2.66 Å
O ×1 at 0.4394 0.2586 0.9898; neighbours 1 Mn at 1.88 Å, 1 Ni at 2.02 Å, 3 La at 2.42–3.02 Å, 1 Ca at 3.02 Å
Volume 447.6 Å³ per formula unit, formation energy −111.86 eV per formula unit